Polymorphs of Nb2SiTe4 (calculated, machine-learned potential, ±5 kJ/mol)

A) C2/m, 170.8 Å³ per formula unit, relative energy 162.2 kJ/mol; a = 15.114 Å, b = 3.679 Å, c = 6.640 Å, β = 112.3 °
   Nb (0.742, 0.500, 0.671): 6 Te at 2.75–2.98 Å, 4 Nb at 3.00–3.68 Å
   Si (0.500, 0.000, 0.000): 6 Te at 2.81–2.89 Å
   Te (0.897, 0.500, 0.547): 3 Nb at 2.75–2.77 Å, 1 Si at 2.81 Å
   Te (0.646, 0.500, 0.990): 2 Si at 2.89 Å, 3 Nb at 2.91–2.98 Å
B) P2_1/c, 175.7 Å³ per formula unit, relative energy 0.0 kJ/mol; a = 6.324 Å, b = 7.854 Å, c = 14.835 Å, β = 107.5 °
   Nb (0.854, 0.538, 0.250): 2 Si at 2.73–2.81 Å, 6 Te at 2.82–2.94 Å, 3 Nb at 2.87–3.45 Å
   Nb (0.646, 0.287, 0.750): 2 Si at 2.73–2.81 Å, 6 Te at 2.82–2.94 Å, 3 Nb at 2.87–3.45 Å
   Si (0.250, 0.125, 0.750): 4 Te at 2.70 Å, 4 Nb at 2.73–2.81 Å
   Te (0.620, 0.484, 0.383): 1 Si at 2.70 Å, 3 Nb at 2.82–2.94 Å, 1 Te at 3.30 Å
   Te (0.880, 0.267, 0.117): 1 Si at 2.71 Å, 3 Nb at 2.82–2.94 Å, 1 Te at 3.30 Å
   Te (0.567, 0.984, 0.383): 1 Si at 2.70 Å, 3 Nb at 2.82–2.94 Å, 1 Te at 3.30 Å
   Te (0.933, 0.766, 0.117): 1 Si at 2.71 Å, 3 Nb at 2.82–2.94 Å, 1 Te at 3.30 Å
C) P-1, 184.9 Å³ per formula unit, relative energy 208.5 kJ/mol; a = 4.455 Å, b = 6.391 Å, c = 6.896 Å, α = 98.3 °, β = 107.6 °, γ = 90.6 °
   Nb (0.256, 0.870, 0.002): 1 Si at 2.61 Å, 2 Nb at 2.73–2.83 Å, 6 Te at 2.87–2.95 Å
   Si (0.500, 0.500, 0.000): 2 Nb at 2.61 Å, 4 Te at 2.74–2.76 Å
   Te (0.890, 0.817, 0.272): 1 Si at 2.74 Å, 3 Nb at 2.87–2.93 Å
   Te (0.634, 0.734, 0.726): 1 Si at 2.76 Å, 3 Nb at 2.87–2.95 Å

Polymorphs of Nb3Au (±0.6 kcal/mol)

1) Cmmm, 69.7 Å³ per formula unit, energy above the lowest 2.5 kcal/mol; a = 3.446 Å, b = 4.379 Å, c = 9.235 Å
   Nb (0.000, 0.000, 0.753): 10 Nb at 2.79–3.45 Å, 4 Au at 2.86–3.16 Å
   Nb (0.000, 0.500, 0.500): 14 Nb at 2.79–3.45 Å
   Au (0.500, 0.000, 0.000): 4 Au at 2.79 Å, 8 Nb at 2.86–3.16 Å

2) Pm-3n, 70.0 Å³ per formula unit, energy above the lowest 0.0 kcal/mol; a = 5.191 Å
   Nb (0.500, 0.250, 0.000): 10 Nb at 2.60–3.18 Å, 4 Au at 2.90 Å
   Au (0.500, 0.500, 0.500): 12 Nb at 2.90 Å